## Mixtures of solids and their lowest-energy products at 0 K (calculated)

ThO2 + Rb2O: no products of lower energy found
AsCl5 + WCl6: no products of lower energy found
TlI + 2 PI3 -> 2 PI2 + TlI3   -6 ± 7 kJ/mol
NaCl + PCl3: no products of lower energy found
CeN + Gd -> Ce + GdN   -30 ± 20 kJ/mol
Ce2S3 + Np -> 2 CeS + NpS   -96 ± 50 kJ/mol